Relaxed crystal structure (calculated, machine-learned potential, ±0.05 eV/atom)

### Cu3P
Space group P-3c1 (No. 165), 24 atoms in the conventional cell
Cell: a = 6.939 Å, c = 7.112 Å
Cu ×12 at 0.6824 0.0664 0.5793; neighbours 4 P at 2.36–2.94 Å, 8 Cu at 2.49–2.71 Å
Cu ×4 at 0.3333 0.6667 0.1752; neighbours 3 P at 2.42 Å, 9 Cu at 2.59–2.70 Å
Cu ×2 at 0.0000 0.0000 0.0000; neighbours 6 Cu at 2.53 Å, 6 P at 2.85 Å
P ×6 at 0.3212 0.3212 0.2500; neighbours 12 Cu at 2.36–2.94 Å
Volume 49.4 Å³ per formula unit, formation energy -0.032 eV/atom
Same arrangement of atoms: Cu3As